# Crystal structures (calculated, ±0.05 eV/atom)

### BeTaCo2
Space group P4/mmm (No. 123), 4 atoms in the conventional cell
Cell: a = 3.815 Å, c = 3.234 Å
Ta ×1 at 0.0000 0.0000 0.0000; neighbours 8 Co at 2.50 Å, 4 Be at 2.70 Å, 6 Ta at 3.23–3.82 Å
Be ×1 at 0.5000 0.5000 0.0000; neighbours 8 Co at 2.50 Å, 4 Ta at 2.70 Å
Co ×2 at 0.0000 0.5000 0.5000; neighbours 4 Be at 2.50 Å, 4 Ta at 2.50 Å, 6 Co at 2.70–3.23 Å
Volume 47.1 Å³ per formula unit, formation energy -0.163 eV/atom

---

### BaCuLaSmO5
Space group Cmmm (No. 65), 36 atoms in the conventional cell
Cell: a = 9.412 Å, b = 9.545 Å, c = 5.804 Å
Ba ×4 at 0.2500 0.2500 0.5000; neighbours 10 O at 2.90–2.95 Å
La ×4 at 0.0000 0.1730 0.0000; neighbours 8 O at 2.35–2.62 Å
Sm ×4 at 0.1720 0.5000 0.0000; neighbours 8 O at 2.30–2.55 Å
Cu ×2 at 0.5000 0.0000 0.5000; neighbours 4 O at 1.92 Å
Cu ×2 at 0.0000 0.0000 0.5000; neighbours 4 O at 1.94 Å
O ×4 at 0.2500 0.2500 0.0000; neighbours 2 La at 2.47 Å, 2 Sm at 2.50 Å, 2 Ba at 2.90 Å
O ×8 at 0.3556 0.5000 0.7390; neighbours 1 Cu at 1.94 Å, 1 Sm at 2.30 Å, 2 La at 2.62 Å, 2 Ba at 2.93 Å
O ×8 at 0.0000 0.3638 0.7439; neighbours 1 Cu at 1.92 Å, 1 La at 2.35 Å, 2 Sm at 2.55 Å, 2 Ba at 2.95 Å
Volume 130.4 Å³ per formula unit, formation energy -2.952 eV/atom